## Isostructural Mg14ZW, Z = V, Fe, Ni, Cu and Zn, P-6m2 (No. 187) (computed, machine-learned potential, ±1.2 kcal/mol per atom)

- Mg14VW: a 6.221 Å, c 9.944 Å, volume per formula unit 333.3 Å³, Z–Mg distance 3.06 Å, energy of formation 86 kcal/mol
- Mg14FeW: a 6.193 Å, c 9.857 Å, volume per formula unit 327.4 Å³, Z–Mg distance 3.00 Å, energy of formation 82 kcal/mol
- Mg14NiW: a 6.164 Å, c 9.785 Å, volume per formula unit 322.0 Å³, Z–Mg distance 2.94 Å, energy of formation 63 kcal/mol
- Mg14CuW: a 6.196 Å, c 9.838 Å, volume per formula unit 327.0 Å³, Z–Mg distance 3.00 Å, energy of formation 61 kcal/mol
- Mg14ZnW: a 6.215 Å, c 9.944 Å, volume per formula unit 332.6 Å³, Z–Mg distance 3.06 Å, energy of formation 55 kcal/mol